Cs2RbTlQ6 (Fm-3m), Q = F, Cl, Br and I (calculated, ±0.7 kcal/mol per atom)

{"compound": "Cs2RbTlF6", "a (Å)": "9.502", "formation energy from the elements (kcal/mol)": "-606"}
{"compound": "Cs2RbTlCl6", "a (Å)": "11.121", "formation energy from the elements (kcal/mol)": "-402"}
{"compound": "Cs2RbTlBr6", "a (Å)": "11.669", "formation energy from the elements (kcal/mol)": "-333"}
{"compound": "Cs2RbTlI6", "a (Å)": "12.540", "formation energy from the elements (kcal/mol)": "-257"}